Relaxed crystal structures (calculated, ±0.07 eV per atom)

TbPd2Si
Space group Pnma (No. 62), 16 atoms in the conventional cell
Cell: a = 7.364 Å, b = 6.866 Å, c = 5.461 Å
Tb ×4 at 0.4680 0.7500 0.6411; neighbours 5 Si at 2.94–3.69 Å, 10 Pd at 2.95–3.45 Å, 4 Tb at 3.79–3.87 Å
Si ×4 at 0.1222 0.7500 0.3560; neighbours 6 Pd at 2.47–2.60 Å, 5 Tb at 2.94–3.69 Å
Pd ×8 at 0.3242 0.5517 0.0949; neighbours 3 Si at 2.47–2.60 Å, 4 Pd at 2.72–3.03 Å, 5 Tb at 2.95–3.45 Å
Volume 69.0 Å³ per formula unit, formation energy -4.02 eV per formula unit

ThPd2Si2
Space group I4/mmm (No. 139), 10 atoms in the conventional cell
Cell: a = 4.183 Å, c = 9.975 Å
Th ×2 at 0.0000 0.0000 0.0000; neighbours 10 Si at 3.19–3.80 Å, 8 Pd at 3.25 Å, 4 Th at 4.18 Å
Si ×4 at 0.0000 0.0000 0.6187; neighbours 1 Si at 2.37 Å, 4 Pd at 2.47 Å, 5 Th at 3.19–3.80 Å
Pd ×4 at 0.0000 0.5000 0.7500; neighbours 4 Si at 2.47 Å, 4 Pd at 2.96 Å, 4 Th at 3.25 Å
Volume 87.2 Å³ per formula unit, formation energy -5.00 eV per formula unit
Same arrangement of atoms: GdNi2Ge2, YNi2Ge2, DyRh2Ge2, SmPd2Si2

Tm2PdSi3
Space group P6/mmm (No. 191), 12 atoms in the conventional cell
Cell: a = 8.072 Å, c = 3.931 Å
Tm ×3 at 0.0000 0.5000 0.5000; neighbours 4 Pd at 3.05 Å, 8 Si at 3.05 Å, 8 Tm at 3.93–4.04 Å
Tm ×1 at 0.0000 0.0000 0.5000; neighbours 12 Si at 3.04 Å, 8 Tm at 3.93–4.04 Å
Si ×6 at 0.3316 0.1658 0.0000; neighbours 2 Si at 2.32 Å, 1 Pd at 2.34 Å, 6 Tm at 3.04 Å
Pd ×2 at 0.6667 0.3333 0.0000; neighbours 3 Si at 2.34 Å, 6 Tm at 3.05 Å
Volume 110.9 Å³ per formula unit, formation energy -5.44 eV per formula unit
Same arrangement of atoms: Nd2PdSi3, Ho2PdSi3, Y2PdSi3, Pr2PdSi3

Tm3Pd20Si6
Space group Fm-3m (No. 225), 116 atoms in the conventional cell
Cell: a = 12.090 Å
Tm ×8 at 0.7500 0.2500 0.2500; neighbours 16 Pd at 2.79–3.30 Å
Tm ×4 at 0.0000 0.5000 0.0000; neighbours 12 Pd at 2.95 Å, 6 Si at 3.24 Å
Si ×24 at 0.7676 0.5000 0.5000; neighbours 8 Pd at 2.38–2.44 Å, 1 Tm at 3.24 Å
Pd ×32 at 0.8831 0.3831 0.3831; neighbours 3 Si at 2.44 Å, 1 Tm at 2.79 Å, 9 Pd at 2.83–2.99 Å
Pd ×48 at 0.0000 0.6728 0.1728; neighbours 2 Si at 2.38 Å, 9 Pd at 2.64–2.99 Å, 3 Tm at 2.95–3.30 Å
Volume 441.8 Å³ per formula unit, formation energy -24.94 eV per formula unit
Same arrangement of atoms: Yb3Pd20P6, Ti3Co20B6, Ti3Ni20B6, Pr3Pd20P6

UPd2Si2
Space group I4/mmm (No. 139), 10 atoms in the conventional cell
Cell: a = 4.049 Å, c = 10.171 Å
U ×2 at 0.5000 0.5000 0.5000; neighbours 8 Si at 3.09 Å, 8 Pd at 3.25 Å, 4 U at 4.05 Å
Si ×4 at 0.0000 0.0000 0.6139; neighbours 1 Si at 2.32 Å, 4 Pd at 2.45 Å, 4 U at 3.09 Å
Pd ×4 at 0.0000 0.5000 0.7500; neighbours 4 Si at 2.45 Å, 4 Pd at 2.86 Å, 4 U at 3.25 Å
Volume 83.4 Å³ per formula unit, formation energy -3.88 eV per formula unit
Same arrangement of atoms: CaAl2Ga2, CaRu2As2, CaCu2P2, HoPd2P2

U3Pd20Si6
Space group Fm-3m (No. 225), 116 atoms in the conventional cell
Cell: a = 12.172 Å
U ×8 at 0.2500 0.2500 0.2500; neighbours 16 Pd at 2.82–3.32 Å
U ×4 at 0.0000 0.0000 0.0000; neighbours 12 Pd at 2.98 Å, 6 Si at 3.26 Å
Si ×24 at 0.7678 0.0000 0.5000; neighbours 8 Pd at 2.40–2.45 Å, 1 U at 3.26 Å
Pd ×48 at 0.3271 0.0000 0.3271; neighbours 2 Si at 2.40 Å, 9 Pd at 2.65–3.01 Å, 3 U at 2.98–3.32 Å
Pd ×32 at 0.6165 0.8835 0.1165; neighbours 3 Si at 2.45 Å, 1 U at 2.82 Å, 9 Pd at 2.83–3.01 Å
Volume 450.9 Å³ per formula unit, formation energy -20.90 eV per formula unit
Same arrangement of atoms: Er3Pd20P6, Mn3Ni20B6, Sm3Pd20Si6, Nb3Ni20B6